# Crystal structures (computed, ±0.03 eV per atom)

LaBO3
Space group P2_1/m (No. 11), 10 atoms in the conventional cell
Cell: a = 4.180 Å, b = 5.057 Å, c = 6.292 Å, β = 107.88 °
La ×2 at 0.1209 0.2500 0.2762
B ×2 at 0.4976 0.2500 0.7529
O ×4 at 0.3419 0.0162 0.6718
O ×2 at 0.1713 0.7500 0.1184
Volume 63.3 Å³ per formula unit, formation energy -17.08 eV per formula unit

Rb3La3B4O12
Space group P2/c (No. 13), 88 atoms in the conventional cell
Cell: a = 10.948 Å, b = 9.282 Å, c = 14.331 Å, β = 110.57 °
Rb ×4 at 0.2009 0.5654 0.5943
Rb ×4 at 0.1073 0.9248 0.4581
Rb ×4 at 0.4175 0.8545 0.0789
La ×4 at 0.3356 0.5272 0.8781
La ×2 at 0.5000 0.8072 0.7500
La ×4 at 0.2092 0.8064 0.2455
La ×2 at 0.0000 0.7297 0.7500
B ×2 at 0.5000 0.4089 0.7500
B ×4 at 0.3702 0.7394 0.5051
B ×4 at 0.2614 0.8913 0.7812
B ×4 at 0.1164 0.7345 0.9787
B ×2 at 0.0000 0.4009 0.7500
O ×4 at 0.1477 0.9457 0.7855
O ×4 at 0.9941 0.7681 0.9147
O ×4 at 0.2670 0.7210 0.4159
O ×4 at 0.1085 0.4731 0.7461
O ×4 at 0.3716 0.8419 0.5727
O ×4 at 0.8401 0.7883 0.4249
O ×2 at 0.0000 0.2515 0.7500
O ×4 at 0.3574 0.9892 0.7788
O ×4 at 0.4688 0.6382 0.5220
O ×2 at 0.5000 0.5567 0.7500
O ×4 at 0.4022 0.3386 0.7713
O ×4 at 0.1983 0.6503 0.9461
O ×4 at 0.2827 0.7461 0.7747
Volume 340.9 Å³ per formula unit, formation energy -66.84 eV per formula unit

LaBSiO5
Space group P3_121 (No. 152), 24 atoms in the conventional cell
Cell: a = 6.810 Å, c = 6.757 Å
La ×3 at 0.3981 0.3981 0.0000
Si ×3 at 0.4168 0.4168 0.5000
B ×3 at 0.8914 0.8914 0.0000
O ×6 at 0.3968 0.8639 0.6674
O ×3 at 0.0409 0.0000 0.8333
O ×6 at 0.8461 0.6557 0.0292
Volume 90.5 Å³ per formula unit, formation energy -27.01 eV per formula unit

# Crystal structures (±0.05 eV/atom)

LaBSiO5
Space group P3_1 (No. 144), 24 atoms in the conventional cell
Cell: a = 6.867 Å, c = 6.694 Å
La ×3 at 0.0781 0.7439 0.1679; neighbours 10 O at 2.41–3.37 Å
Si ×3 at 0.0822 0.7468 0.6659; neighbours 4 O at 1.60–1.66 Å
B ×3 at 0.6795 0.4473 0.8567; neighbours 4 O at 1.44–1.50 Å
O ×3 at 0.0604 0.1990 0.8387; neighbours 1 Si at 1.60 Å, 2 La at 2.41–2.55 Å
O ×3 at 0.2672 0.7865 0.8303; neighbours 1 Si at 1.60 Å, 2 La at 2.41–2.55 Å
O ×3 at 0.4759 0.4748 0.8529; neighbours 1 B at 1.50 Å, 1 Si at 1.66 Å, 2 La at 2.67–2.70 Å
O ×3 at 0.8599 0.6807 0.8069; neighbours 1 B at 1.49 Å, 1 Si at 1.65 Å, 2 La at 2.60–2.76 Å
O ×3 at 0.6681 0.2798 0.7194; neighbours 2 B at 1.44 Å, 2 La at 2.57–3.37 Å
Volume 91.1 Å³ per formula unit, formation energy -3.377 eV/atom

La5BSi2O13
Space group Pm (No. 6), 42 atoms in the conventional cell
Cell: a = 9.481 Å, b = 7.203 Å, c = 9.503 Å, β = 119.76 °
La ×1 at 0.9985 0.5000 0.2338; neighbours 7 O at 2.29–2.85 Å
La ×1 at 0.2432 0.5000 0.9849; neighbours 8 O at 2.32–3.40 Å
La ×1 at 0.7477 0.5000 0.7762; neighbours 9 O at 2.29–3.20 Å
La ×1 at 0.9654 0.0000 0.7501; neighbours 9 O at 2.29–3.16 Å
La ×1 at 0.7606 0.0000 0.0022; neighbours 7 O at 2.30–2.78 Å
La ×1 at 0.2555 0.0000 0.2445; neighbours 8 O at 2.32–3.39 Å
La ×2 at 0.3474 0.7521 0.6725; neighbours 9 O at 2.44–2.84 Å
La ×2 at 0.6647 0.2521 0.3294; neighbours 9 O at 2.47–2.81 Å
Si ×1 at 0.4056 0.5000 0.3716; neighbours 4 O at 1.61–1.63 Å
Si ×1 at 0.9683 0.5000 0.5992; neighbours 4 O at 1.62 Å
Si ×1 at 0.3621 0.0000 0.9654; neighbours 4 O at 1.61 Å
Si ×1 at 0.0349 0.0000 0.4070; neighbours 4 O at 1.62 Å
B ×1 at 0.6314 0.5000 0.0335; neighbours 4 O at 1.50 Å
B ×1 at 0.5955 0.0000 0.6273; neighbours 4 O at 1.49–1.52 Å
O ×2 at 0.7379 0.6704 0.0826; neighbours 1 B at 1.51 Å, 4 La at 2.48–3.20 Å
O ×2 at 0.3524 0.6813 0.2545; neighbours 1 Si at 1.63 Å, 3 La at 2.46–2.72 Å
O ×2 at 0.9049 0.6824 0.6515; neighbours 1 Si at 1.62 Å, 3 La at 2.43–2.80 Å
O ×2 at 0.2480 0.1823 0.9054; neighbours 1 Si at 1.61 Å, 3 La at 2.42–2.84 Å
O ×2 at 0.6513 0.1694 0.7363; neighbours 1 B at 1.52 Å, 4 La at 2.51–3.16 Å
O ×2 at 0.0964 0.1829 0.3516; neighbours 1 Si at 1.63 Å, 3 La at 2.51–2.82 Å
O ×1 at 0.5181 0.5000 0.8533; neighbours 1 B at 1.50 Å, 4 La at 2.47–3.40 Å
O ×1 at 0.3288 0.5000 0.4892; neighbours 1 Si at 1.61 Å, 3 La at 2.46–2.85 Å
O ×1 at 0.1635 0.5000 0.6759; neighbours 1 Si at 1.62 Å, 3 La at 2.53–2.64 Å
O ×1 at 0.4818 0.0000 0.1598; neighbours 1 Si at 1.62 Å, 3 La at 2.48–2.64 Å
O ×1 at 0.6598 0.0000 0.5130; neighbours 1 B at 1.49 Å, 4 La at 2.53–3.39 Å
O ×1 at 0.8387 0.0000 0.3257; neighbours 1 Si at 1.62 Å, 3 La at 2.47–2.78 Å
O ×1 at 0.5404 0.5000 0.1245; neighbours 1 B at 1.50 Å, 3 La at 2.45–2.47 Å
O ×1 at 0.6022 0.5000 0.4730; neighbours 1 Si at 1.62 Å, 3 La at 2.49 Å
O ×1 at 0.8728 0.5000 0.4025; neighbours 1 Si at 1.62 Å, 3 La at 2.43–2.49 Å
O ×1 at 0.4674 0.0000 0.8737; neighbours 1 Si at 1.62 Å, 3 La at 2.42–2.45 Å
O ×1 at 0.4137 0.0000 0.5395; neighbours 1 B at 1.50 Å, 3 La at 2.44 Å
O ×1 at 0.1279 0.0000 0.6031; neighbours 1 Si at 1.62 Å, 3 La at 2.54–2.57 Å
O ×1 at 0.0043 0.5000 0.9954; neighbours 3 La at 2.29–2.32 Å
O ×1 at 0.0056 0.0000 0.0081; neighbours 3 La at 2.29–2.32 Å
Volume 281.7 Å³ per formula unit, formation energy -3.628 eV/atom

La3WBO9
Space group P6_3 (No. 173), 28 atoms in the conventional cell
Cell: a = 8.776 Å, c = 5.474 Å
La ×6 at 0.2792 0.3703 0.7393; neighbours 9 O at 2.41–2.83 Å
B ×2 at 0.0000 0.0000 0.3774; neighbours 3 O at 1.38 Å
W ×2 at 0.3333 0.6667 0.2516; neighbours 6 O at 1.91–1.93 Å
O ×6 at 0.8487 0.4845 0.9788; neighbours 1 W at 1.93 Å, 3 La at 2.48–2.55 Å
O ×6 at 0.1750 0.0442 0.8715; neighbours 1 B at 1.38 Å, 3 La at 2.54–2.65 Å
O ×6 at 0.6674 0.1669 0.5287; neighbours 1 W at 1.91 Å, 3 La at 2.41–2.83 Å
Volume 182.6 Å³ per formula unit, formation energy -3.341 eV/atom

LaOs4B4
Space group P4_2/n (No. 86), 18 atoms in the conventional cell, origin choice 2
Cell: a = 7.597 Å, c = 3.991 Å
La ×2 at 0.2500 0.2500 0.2500; neighbours 12 B at 2.93–3.47 Å, 12 Os at 3.21–3.73 Å, 2 La at 3.99 Å
B ×8 at 0.9140 0.0317 0.3598; neighbours 1 B at 1.79 Å, 5 Os at 2.13–2.78 Å, 3 La at 2.93–3.47 Å
Os ×8 at 0.3937 0.6431 0.1396; neighbours 5 B at 2.13–2.78 Å, 6 Os at 2.72–2.93 Å, 3 La at 3.21–3.73 Å
Volume 115.2 Å³ per formula unit, formation energy -0.333 eV/atom